## Lowest-energy products of mixtures of solids, 0 K (computed)

ThCl4 + Mn: no products of lower energy found

Al2O3 + CoO ⟶ CoAl2O4
Formation energies (kJ/mol): Al2O3 -1684.9; CoO -232.4; CoAl2O4 -1954.6.
ΔE = 1×(-1954.6) − 1×(-1684.9) − 1×(-232.4) ≈ -37 ± 11 kJ/mol

Nd2Se3 + Cr: no products of lower energy found

PrF3 + Tc: no products of lower energy found

CeBr3 + Hf: no products of lower energy found

3 ReSe2 + 4 Sc ⟶ 3 Re + 2 Sc2Se3
Formation energies (kJ/mol): ReSe2 -129.6; Sc 0.0; Re 0.0; Sc2Se3 -950.3.
ΔE = 3×(0.0) + 2×(-950.3) − 3×(-129.6) − 4×(0.0) ≈ -1512 ± 50 kJ/mol

* * *

RuBr3 + Ac = Ru + AcBr3   -782 ± 10 kJ/mol
TbCl3 + PCl5: no products of lower energy found

* * *

TiF4 + GeF4: no products of lower energy found
RhBr3 + IrBr3: no products of lower energy found
3 GeSe2 + 4 Y = 3 Ge + 2 Y2Se3   -19.05 ± 0.5 eV

* * *

PdO + CO2: no products of lower energy found

EuS + BaS: no products of lower energy found

Ga2O3 + W: no products of lower energy found

UF6 + 6 Rb → U + 6 RbF
Formation energies (eV): UF6 -23.162; Rb 0.000; U 0.000; RbF -5.779.
ΔE = 1×(0.000) + 6×(-5.779) − 1×(-23.162) − 6×(0.000) ≈ -11.51 ± 0.3 eV

SnF2 + Mo: no products of lower energy found

VF5 + LaF3: no products of lower energy found

3 IrF4 + 4 Lu → 3 Ir + 4 LuF3
Formation energies (eV): IrF4 -6.940; Lu 0.000; Ir 0.000; LuF3 -17.445.
ΔE = 3×(0.000) + 4×(-17.445) − 3×(-6.940) − 4×(0.000) ≈ -48.96 ± 0.4 eV

BaCl2 + RhCl3: no products of lower energy found

PdSe + Ga2Se3: no products of lower energy found

OsS2 + HfS2: no products of lower energy found

* * *

HoN + Mn3N2: no products of lower energy found
IrSe2 + Bi2Se3: no products of lower energy found
ThSe2 + CaSe: no products of lower energy found
B2S3 + Rb2S ⟶ 2 RbBS2   -1.77 ± 0.18 eV
EuS + Ag: no products of lower energy found
3 CuCl2 + Tc ⟶ 3 CuCl + TcCl3   -0.66 ± 0.2 eV
DyBr3 + Ta: no products of lower energy found
ErCl3 + Tc: no products of lower energy found
2 As2Se3 + 5 Ru ⟶ 2 RuAs2 + 3 RuSe2   -6.47 ± 0.6 eV
NaI + Nb: no products of lower energy found

* * *

Tl2O + Y2O3: no products of lower energy found
3 FeBr2 + 2 Al → 3 Fe + 2 AlBr3   -3.03 ± 0.2 eV
CrTe3 + 3 Zn → Cr + 3 ZnTe   -2.72 ± 0.3 eV
HoBr3 + SiBr4: no products of lower energy found
WBr4 + TaBr5: no products of lower energy found
Cr2S3 + 3 Be → 2 Cr + 3 BeS   -3.42 ± 0.3 eV
BaCl2 + TaCl5: no products of lower energy found
Ga2O3 + 2 Dy → 2 Ga + Dy2O3   -8.01 ± 0.14 eV